# Bond lengths by coordination number (computed, machine-learned potential)

Sc–O: neighbours 4; average length, median 1.98 Å; average length, middle 80% 1.94–2.07 Å; crystals 20; example Lu3Sc3Ga2O12. Sc–O: neighbours 5; average length, median 2.04 Å; average length, middle 80% 2.01–2.13 Å; crystals 21; example Ba2Sc2O5. Sc–O: neighbours 6; average length, median 2.09 Å; average length, middle 80% 2.06–2.13 Å; crystals 816; example NaYScPS2O12. Sc–O: neighbours 7; average length, median 2.17 Å; average length, middle 80% 2.14–2.23 Å; crystals 31; example CaSc4Fe4O12. Sc–O: neighbours 8; average length, median 2.21 Å; average length, middle 80% 2.19–2.25 Å; crystals 19; example ScVO4.


# Lowest-energy products of mixtures of solids, 0 K

Sc2O3 + La: no products of lower energy found
WO2 + H2O: no products of lower energy found


# Bond lengths by coordination number

Sc–O: neighbours 6; average length, median 2.09 Å; average length, middle 80% 2.06–2.13 Å; crystals 816; example Na4YScSiP2O12. Ti–O: neighbours 6; average length, median 1.96 Å; average length, middle 80% 1.93–2.03 Å; crystals 2805; example SrCa7Mn6Ti2O23. V–O: neighbours 6; average length, median 1.99 Å; average length, middle 80% 1.88–2.11 Å; crystals 2422; example Li3V3P8O29. Cr–O: neighbours 6; average length, median 1.98 Å; average length, middle 80% 1.90–2.02 Å; crystals 2126; example KCrS2O8. Mn–O: neighbours 6; average length, median 1.99 Å; average length, middle 80% 1.89–2.20 Å; crystals 4129; example LiCu2Mn5O12. Fe–O: neighbours 6; average length, median 2.02 Å; average length, middle 80% 1.89–2.13 Å; crystals 4189; example Mn3Cr2FeP6O24. Co–O: neighbours 6; average length, median 1.93 Å; average length, middle 80% 1.88–2.12 Å; crystals 3165; example Li9Co5Mn2O16. Ni–O: neighbours 6; average length, median 2.04 Å; average length, middle 80% 1.89–2.10 Å; crystals 2416; example Ni13Y4Si2Sb2O28. Cu–O: neighbours 6; average length, median 2.01 Å; average length, middle 80% 1.94–2.19 Å; crystals 453; example Cu5La5O13. Zn–O: neighbours 6; average length, median 2.10 Å; average length, middle 80% 2.05–2.14 Å; crystals 1196; example NaZn3NbS6O24.


# Lowest-energy products of mixtures of solids, 0 K

Sc2O3 + W: no products of lower energy found

LiI + Er: no products of lower energy found

TiF4 + ReF7: no products of lower energy found

TlCl + NiCl2 -> TlNiCl3
Formation energies (kcal/mol): TlCl -48; NiCl2 -75; TlNiCl3 -126.
ΔE = 1×(-126) − 1×(-48) − 1×(-75) = -3 ± 0.8 kcal/mol

HoBr3 + TlBr: no products of lower energy found

RuTe2 + Tl2Te: no products of lower energy found


# ScO2 polymorphs (±7 meV/atom)

1) P-1, 34.2 Å³ per formula unit, relative energy 0 meV/atom; a = 3.271 Å, b = 4.017 Å, c = 5.592 Å, α = 71.1 °, β = 79.9 °, γ = 89.6 °
   Sc (0.293, 0.330, 0.316): 7 O at 2.07–2.27 Å
   O (0.725, 0.224, 0.564): 4 Sc at 2.07–2.10 Å
   O (0.884, 0.323, 0.035): 1 O at 1.51 Å, 3 Sc at 2.18–2.27 Å
2) Pnma, 43.1 Å³ per formula unit, relative energy 404 meV/atom; a = 10.228 Å, b = 3.204 Å, c = 5.257 Å
   Sc (0.338, 0.250, 0.898): 6 O at 2.00–2.30 Å
   O (0.715, 0.250, 0.307): 3 Sc at 2.00 Å
   O (0.546, 0.250, 0.883): 3 Sc at 2.13–2.30 Å
3) Pnnm, 34.6 Å³ per formula unit, relative energy 352 meV/atom; a = 4.234 Å, b = 5.013 Å, c = 3.257 Å
   Sc (0.000, 0.500, 0.500): 6 O at 2.09–2.12 Å
   O (0.787, 0.877, 0.500): 3 Sc at 2.09–2.12 Å


# Lowest-energy products of mixtures of solids, 0 K

Sc2O3 + Rh2O3: no products of lower energy found
HgCl2 + Ca -> Hg + CaCl2   −5.92 ± 0.08 eV
PuO2 + Ni: no products of lower energy found
Rb2Te + Er2Te3: no products of lower energy found


# Crystal structures (±0.03 eV/atom)

Sc6TeO12
Space group P-1 (No. 2), 19 atoms in the conventional cell
Cell: a = 5.449 Å, b = 6.504 Å, c = 7.809 Å, α = 110.99 °, β = 101.50 °, γ = 93.00 °
Sc ×2; neighbours 7 O at 2.04–2.67 Å
Sc ×2; neighbours 6 O at 1.97–2.48 Å
Sc ×2; neighbours 6 O at 2.02–2.30 Å
Te ×1; neighbours 6 O at 1.86–1.96 Å
O ×2; neighbours 1 Te at 1.87 Å, 3 Sc at 2.13–2.33 Å
O ×2; neighbours 1 Te at 1.86 Å, 2 Sc at 2.08–2.24 Å
O ×2; neighbours 1 Te at 1.96 Å, 3 Sc at 2.15–2.67 Å
O ×2; neighbours 3 Sc at 1.97–2.13 Å
O ×2; neighbours 4 Sc at 2.09–2.14 Å
O ×2; neighbours 4 Sc at 2.04–2.30 Å
Volume 250.9 Å³ per formula unit, formation energy -3.218 eV/atom

Sc4Ti3O12
Space group P-1 (No. 2), 38 atoms in the conventional cell
Cell: a = 5.857 Å, b = 6.002 Å, c = 12.025 Å, α = 99.51 °, β = 99.98 °, γ = 98.65 °
Sc ×2; neighbours 7 O at 2.02–2.52 Å
Sc ×2; neighbours 7 O at 2.05–2.38 Å
Sc ×2; neighbours 7 O at 2.02–2.27 Å
Sc ×2; neighbours 7 O at 2.05–2.49 Å
Ti ×2; neighbours 7 O at 1.89–2.76 Å
Ti ×2; neighbours 6 O at 1.84–2.12 Å
Ti ×2; neighbours 6 O at 1.86–2.07 Å
O ×2; neighbours 2 Ti at 1.84–2.76 Å, 2 Sc at 2.03–2.07 Å
O ×2; neighbours 2 Ti at 1.88–2.01 Å, 1 Sc at 2.10 Å
O ×2; neighbours 2 Ti at 1.99 Å, 2 Sc at 2.18–2.52 Å
O ×2; neighbours 1 Ti at 1.86 Å, 3 Sc at 2.11–2.25 Å
O ×2; neighbours 2 Ti at 1.93–2.12 Å, 2 Sc at 2.12–2.49 Å
O ×2; neighbours 2 Ti at 1.95–2.04 Å, 2 Sc at 2.16–2.38 Å
O ×2; neighbours 2 Ti at 1.94–2.14 Å, 2 Sc at 2.05–2.21 Å
O ×2; neighbours 2 Ti at 1.94–2.07 Å, 2 Sc at 2.05–2.18 Å
O ×2; neighbours 1 Ti at 1.93 Å, 3 Sc at 2.11–2.27 Å
O ×2; neighbours 1 Ti at 2.02 Å, 3 Sc at 2.02–2.15 Å
O ×2; neighbours 3 Sc at 2.02–2.12 Å, 1 Ti at 2.08 Å
O ×2; neighbours 1 Ti at 1.89 Å, 3 Sc at 2.11–2.24 Å
Volume 201.8 Å³ per formula unit, formation energy -3.644 eV/atom


# Coordination of Sc by O alone, 3675 crystal sites

| neighbours | share |
| --- | --- |
| 6 | 91% |
| 7 | 6% |
| other | 3% |


# Lowest-energy products of mixtures of solids, 0 K

Sc2O3 + NiO: no products of lower energy found

2 AuBr3 + 3 Mg → 2 Au + 3 MgBr2
Formation energies (eV): AuBr3 -0.409; Mg 0.000; Au 0.000; MgBr2 -5.306.
ΔE = 2×(0.000) + 3×(-5.306) − 2×(-0.409) − 3×(0.000) ≈ -15.10 ± 0.2 eV

15 US3 + 17 Rh → Rh17S15 + 15 US2
Formation energies (eV): US3 -5.691; Rh 0.000; Rh17S15 -15.751; US2 -5.493.
ΔE = 1×(-15.751) + 15×(-5.493) − 15×(-5.691) − 17×(0.000) ≈ -12.78 ± 3 eV

KCl + Hg: no products of lower energy found

ZnI2 + RhI3: no products of lower energy found

MnO2 + RuO2: no products of lower energy found


# Bond lengths by coordination number

| bond | neighbours | average length, median (Å) | average length, middle 80% (Å) | crystals | example |
| --- | --- | --- | --- | --- | --- |
| Sc(III)–O | 4 | 1.96 | 1.94–2.00 | 12 | Ba5Sc6O14 |
| Sc(III)–O | 5 | 2.04 | 2.03–2.05 | 5 | Ba2Sc2O5 |
| Sc(III)–O | 6 | 2.10 | 2.07–2.14 | 140 | Na4Sc2Si4O13 |